Mg30CrTiO32 polymorphs (calculated, ±40 kJ/mol)

a) P4/mmm, 593.5 Å³ per formula unit, energy above the lowest 0.8 kJ/mol
   Mg: 6 O at 2.00–2.14 Å
   Ti: 6 O at 2.13–2.19 Å
   Cr: 6 O at 2.10–2.23 Å
   O: 5 to 6 Mg at 2.00–2.14 Å, 0 to 1 Ti at 2.13–2.19 Å, 0 to 1 Cr at 2.10–2.23 Å
b) Pmmm, 593.6 Å³ per formula unit, energy above the lowest 0.0 kJ/mol
   Mg: 6 O at 1.99–2.14 Å
   Ti: 6 O at 2.13–2.17 Å
   Cr: 6 O at 2.06–2.23 Å
   O: 4 to 6 Mg at 1.99–2.14 Å, 0 to 1 Ti at 2.13–2.17 Å, 0 to 1 Cr at 2.06–2.23 Å